## Relaxed crystal structures (calculated, from a machine-learned potential, ±6 kJ/mol per atom)

ZnLu2ZrO6
Space group Fm-3m (No. 225), 40 atoms in the conventional cell
Cell: a = 7.891 Å
Lu ×8 at 0.7500 0.2500 0.7500; neighbours 12 O at 2.79 Å
Zr ×4 at 0.5000 0.0000 0.0000; neighbours 6 O at 2.00 Å
Zn ×4 at 0.5000 0.5000 0.0000; neighbours 6 O at 1.95 Å
O ×24 at 0.7467 0.0000 0.5000; neighbours 1 Zn at 1.95 Å, 1 Zr at 2.00 Å, 4 Lu at 2.79 Å
Volume 122.9 Å³ per formula unit, formation energy -2677 kJ/mol
Same arrangement of atoms: K2AgCeCl6, Rb2LiTbCl6, Rb2TlSbBr6, Ba2YbTaO6

---

Lu4Zr3O12
Space group P-1 (No. 2), 38 atoms in the conventional cell
Cell: a = 6.276 Å, b = 6.321 Å, c = 12.574 Å, α = 99.32 °, β = 99.32 °, γ = 99.44 °
Lu ×2 at 0.3893 0.8641 0.0974; neighbours 7 O at 2.15–2.59 Å
Lu ×2 at 0.3112 0.6094 0.8184; neighbours 7 O at 2.18–2.55 Å
Lu ×2 at 0.2994 0.6105 0.3188; neighbours 7 O at 2.14–2.45 Å
Lu ×2 at 0.8587 0.6910 0.4466; neighbours 7 O at 2.17–2.56 Å
Zr ×2 at 0.9931 0.9944 0.2484; neighbours 6 O at 2.07–2.12 Å
Zr ×2 at 0.3908 0.8575 0.5949; neighbours 7 O at 2.06–2.48 Å
Zr ×2 at 0.8558 0.6797 0.9460; neighbours 7 O at 2.06–2.75 Å
O ×2 at 0.3220 0.9425 0.7841; neighbours 2 Zr at 2.07–2.48 Å, 2 Lu at 2.19–2.21 Å
O ×2 at 0.0389 0.9010 0.0884; neighbours 3 Zr at 2.08–2.75 Å, 1 Lu at 2.24 Å
O ×2 at 0.3176 0.9586 0.2948; neighbours 2 Zr at 2.09–2.14 Å, 2 Lu at 2.26–2.59 Å
O ×2 at 0.0711 0.9213 0.5924; neighbours 2 Zr at 2.11 Å, 2 Lu at 2.23–2.56 Å
O ×2 at 0.5864 0.8198 0.9622; neighbours 1 Zr at 2.06 Å, 3 Lu at 2.24–2.34 Å
O ×2 at 0.9242 0.6908 0.7894; neighbours 2 Zr at 2.09–2.12 Å, 2 Lu at 2.26–2.55 Å
O ×2 at 0.1736 0.5754 0.9650; neighbours 2 Zr at 2.11–2.19 Å, 2 Lu at 2.18–2.33 Å
O ×2 at 0.5689 0.8303 0.4621; neighbours 2 Zr at 2.15–2.20 Å, 2 Lu at 2.17–2.34 Å
O ×2 at 0.9249 0.6803 0.2783; neighbours 1 Zr at 2.07 Å, 3 Lu at 2.20–2.45 Å
O ×2 at 0.4095 0.5680 0.1583; neighbours 3 Lu at 2.15–2.24 Å, 1 Zr at 2.17 Å
O ×2 at 0.1844 0.5912 0.4690; neighbours 3 Lu at 2.14–2.23 Å, 1 Zr at 2.18 Å
O ×2 at 0.4283 0.5821 0.6584; neighbours 1 Zr at 2.06 Å, 3 Lu at 2.24–2.33 Å
Volume 238.2 Å³ per formula unit, formation energy -7170 kJ/mol

---

Lu4Zr3O12
Space group P-1 (No. 2), 19 atoms in the conventional cell
Cell: a = 6.245 Å, b = 6.275 Å, c = 6.400 Å, α = 99.77 °, β = 98.89 °, γ = 99.50 °
Lu ×2 at 0.3893 0.6985 0.8648; neighbours 7 O at 2.17–2.43 Å
Lu ×2 at 0.6937 0.8644 0.3897; neighbours 7 O at 2.17–2.52 Å
Zr ×1 at 0.0000 0.0000 0.0000; neighbours 6 O at 2.06–2.14 Å
Zr ×2 at 0.8512 0.3948 0.6756; neighbours 7 O at 2.05–2.86 Å
O ×2 at 0.0336 0.6765 0.8946; neighbours 3 Zr at 2.08–2.86 Å, 1 Lu at 2.24 Å
O ×2 at 0.6838 0.9304 0.0591; neighbours 1 Zr at 2.06 Å, 3 Lu at 2.20–2.43 Å
O ×2 at 0.9204 0.0790 0.6888; neighbours 2 Zr at 2.11–2.14 Å, 2 Lu at 2.27–2.52 Å
O ×2 at 0.5859 0.1866 0.4330; neighbours 1 Zr at 2.16 Å, 3 Lu at 2.17–2.23 Å
O ×2 at 0.1730 0.4283 0.5739; neighbours 2 Zr at 2.09–2.19 Å, 2 Lu at 2.17–2.36 Å
O ×2 at 0.4160 0.5806 0.1785; neighbours 1 Zr at 2.05 Å, 3 Lu at 2.25–2.33 Å
Volume 239.4 Å³ per formula unit, formation energy -7174 kJ/mol

---

LuOs3
Space group Cmcm (No. 63), 16 atoms in the conventional cell
Cell: a = 5.437 Å, b = 10.703 Å, c = 4.545 Å
Lu ×4 at 0.0000 0.2994 0.7500; neighbours 12 Os at 2.81–3.09 Å, 6 Lu at 3.70–4.54 Å
Os ×8 at 0.7738 0.4354 0.2500; neighbours 8 Os at 2.46–3.44 Å, 4 Lu at 2.92–3.09 Å
Os ×4 at 0.0000 0.1351 0.2500; neighbours 8 Os at 2.60–3.44 Å, 4 Lu at 2.81–2.87 Å
Volume 66.1 Å³ per formula unit, formation energy 93 kJ/mol

---

LuPaOs2
Space group Fm-3m (No. 225), 16 atoms in the conventional cell
Cell: a = 6.773 Å
Lu ×4 at 0.0000 0.5000 0.5000; neighbours 8 Os at 2.93 Å, 6 Pa at 3.39 Å
Pa ×4 at 0.0000 0.5000 0.0000; neighbours 8 Os at 2.93 Å, 6 Lu at 3.39 Å, 12 Pa at 4.79 Å
Os ×8 at 0.7500 0.7500 0.7500; neighbours 4 Pa at 2.93 Å, 4 Lu at 2.93 Å, 6 Os at 3.39 Å
Volume 77.7 Å³ per formula unit, formation energy -114 kJ/mol
Same arrangement of atoms: UPd2Pb, YbScRh2, LiNpIr2, TbRh2In

---

Lu2OsZn
Space group Fm-3m (No. 225), 16 atoms in the conventional cell
Cell: a = 6.750 Å
Lu ×8 at 0.7500 0.7500 0.7500; neighbours 4 Zn at 2.92 Å, 4 Os at 2.92 Å, 6 Lu at 3.37 Å
Zn ×4 at 0.5000 0.0000 0.0000; neighbours 8 Lu at 2.92 Å
Os ×4 at 0.0000 0.0000 0.0000; neighbours 8 Lu at 2.92 Å
Volume 76.9 Å³ per formula unit, formation energy -123 kJ/mol
Same arrangement of atoms: LiMgPb2, Pm2NiGe, Pm2AgGa, LiTm2Pt